## Relaxed crystal structures (calculated, ±5 kJ/mol per atom)

K2AuMoF6
Space group Fm-3m (No. 225), 40 atoms in the conventional cell
Cell: a = 8.852 Å
K ×8 at 0.2500 0.7500 0.2500; neighbours 12 F at 3.13 Å
Mo ×4 at 0.0000 0.5000 0.5000; neighbours 6 F at 2.03 Å
Au ×4 at 0.5000 0.0000 0.0000; neighbours 6 F at 2.39 Å
F ×24 at 0.2296 0.0000 0.0000; neighbours 1 Mo at 2.03 Å, 1 Au at 2.39 Å, 4 K at 3.13 Å
Volume 173.4 Å³ per formula unit, formation energy −2084 kJ/mol

---

NbAu2
Space group P6/mmm (No. 191), 3 atoms in the conventional cell
Cell: a = 4.605 Å, c = 2.728 Å
Nb ×1 at 0.0000 0.0000 0.0000; neighbours 2 Nb at 2.73 Å, 12 Au at 2.99 Å
Au ×2 at 0.6667 0.3333 0.5000; neighbours 5 Au at 2.66–2.73 Å, 6 Nb at 2.99 Å
Volume 50.1 Å³ per formula unit, formation energy −49 kJ/mol

---

SrCdB2O5
Space group C2/c (No. 15), 72 atoms in the conventional cell
Cell: a = 7.608 Å, b = 10.094 Å, c = 11.087 Å, β = 99.17 °
Sr ×4 at 0.0000 0.6297 0.7500; neighbours 10 O at 2.49–3.25 Å
Sr ×4 at 0.0000 0.8159 0.2500; neighbours 10 O at 2.52–3.37 Å
Cd ×8 at 0.3366 0.4015 0.5570; neighbours 6 O at 2.23–2.41 Å
B ×8 at 0.0925 0.6359 0.5037; neighbours 3 O at 1.35–1.42 Å
B ×8 at 0.2724 0.4034 0.8310; neighbours 3 O at 1.35–1.43 Å
O ×8 at 0.2192 0.5963 0.5963; neighbours 1 B at 1.35 Å, 1 Cd at 2.23 Å, 2 Sr at 2.59–2.66 Å
O ×8 at 0.2922 0.3211 0.7387; neighbours 1 B at 1.35 Å, 1 Cd at 2.25 Å, 2 Sr at 2.49–2.64 Å
O ×8 at 0.9377 0.6946 0.5236; neighbours 1 B at 1.37 Å, 2 Cd at 2.28–2.35 Å, 2 Sr at 2.56–3.37 Å
O ×8 at 0.3809 0.4943 0.3738; neighbours 1 B at 1.36 Å, 2 Cd at 2.31–2.41 Å, 2 Sr at 2.52–3.25 Å
O ×8 at 0.1109 0.6144 0.3801; neighbours 2 B at 1.42 Å, 2 Sr at 2.56–2.91 Å
Volume 105.1 Å³ per formula unit, formation energy −2322 kJ/mol